## Crystal structure (computed, from a machine-learned potential, ±0.7 kcal/mol per atom)

NaMn2P2O9
Space group Pnma (No. 62), 56 atoms in the conventional cell
Cell: a = 13.458 Å, b = 6.205 Å, c = 7.647 Å
Na ×4 at 0.2876 0.2500 0.8364; neighbours 6 O at 2.27–2.71 Å
Mn ×4 at 0.3842 0.2500 0.3406; neighbours 6 O at 1.86–1.94 Å
Mn ×4 at 0.5000 0.0000 0.0000; neighbours 6 O at 1.92–2.18 Å
P ×4 at 0.4434 0.7500 0.3582; neighbours 4 O at 1.51–1.54 Å
P ×4 at 0.1998 0.2500 0.4177; neighbours 4 O at 1.52–1.56 Å
O ×8 at 0.8628 0.5494 0.5560; neighbours 1 P at 1.52 Å, 1 Mn at 1.92 Å, 1 Na at 2.27 Å
O ×4 at 0.0122 0.7500 0.3007; neighbours 1 P at 1.53 Å, 2 Mn at 2.18 Å, 1 Na at 2.71 Å
O ×4 at 0.4586 0.2500 0.1340; neighbours 3 Mn at 1.87–1.94 Å
O ×4 at 0.2546 0.2500 0.2384; neighbours 1 P at 1.56 Å, 1 Mn at 1.91 Å
O ×8 at 0.8727 0.9446 0.1549; neighbours 1 P at 1.54 Å, 1 Mn at 1.90 Å, 1 Na at 2.47 Å
O ×4 at 0.5020 0.2500 0.4687; neighbours 1 P at 1.51 Å, 1 Mn at 1.86 Å
O ×4 at 0.2073 0.7500 0.0375; neighbours 1 P at 1.55 Å, 1 Mn at 1.94 Å, 1 Na at 2.29 Å
Volume 159.6 Å³ per formula unit, formation energy -744 kcal/mol